Relaxed crystal structures (computed, from a machine-learned potential, ±0.03 eV/atom)

SrBi6V4O20
Space group P-1 (No. 2), 31 atoms in the conventional cell
Cell: a = 7.111 Å, b = 7.893 Å, c = 9.304 Å, α = 106.52 °, β = 93.56 °, γ = 113.07 °
Sr ×1 at 0.0000 0.5000 0.0000; neighbours 10 O at 2.51–3.21 Å
V ×2 at 0.0541 0.7757 0.7599; neighbours 4 O at 1.69–1.74 Å
V ×2 at 0.6555 0.1037 0.7386; neighbours 4 O at 1.69–1.74 Å
Bi ×2 at 0.6531 0.3714 0.4817; neighbours 6 O at 2.14–2.70 Å
Bi ×2 at 0.4166 0.2893 0.0710; neighbours 8 O at 2.25–2.88 Å
Bi ×2 at 0.1983 0.2067 0.6703; neighbours 6 O at 2.13–2.77 Å
O ×2 at 0.8328 0.9714 0.1550; neighbours 1 V at 1.74 Å, 2 Bi at 2.40–2.45 Å
O ×2 at 0.5349 0.8771 0.3695; neighbours 1 V at 1.72 Å, 2 Bi at 2.26–2.70 Å
O ×2 at 0.7666 0.3183 0.2416; neighbours 1 V at 1.71 Å, 2 Bi at 2.40–2.76 Å, 1 Sr at 3.21 Å
O ×2 at 0.3712 0.1360 0.3192; neighbours 1 V at 1.74 Å, 2 Bi at 2.21–2.88 Å
O ×2 at 0.9597 0.7213 0.5737; neighbours 1 V at 1.69 Å, 2 Bi at 2.61–2.77 Å
O ×2 at 0.3523 0.8112 0.0742; neighbours 1 V at 1.69 Å, 1 Bi at 2.42 Å, 1 Sr at 2.60 Å
O ×2 at 0.8938 0.2601 0.7249; neighbours 1 V at 1.70 Å, 1 Bi at 2.42 Å, 1 Sr at 2.57 Å
O ×2 at 0.5601 0.5412 0.3753; neighbours 4 Bi at 2.14–2.80 Å
O ×2 at 0.6653 0.5908 0.1042; neighbours 3 Bi at 2.13–2.26 Å, 1 Sr at 2.89 Å
O ×2 at 0.8605 0.6574 0.8492; neighbours 1 V at 1.74 Å, 1 Bi at 2.29 Å, 1 Sr at 2.51 Å
Volume 451.6 Å³ per formula unit, formation energy -1.968 eV/atom

Sr3Bi2V3O14
Space group P1 (No. 1), 44 atoms in the conventional cell
Cell: a = 7.001 Å, b = 7.224 Å, c = 13.675 Å, α = 96.64 °, β = 96.89 °, γ = 107.54 °
Sr ×1 at 0.7483 0.3572 0.8128; neighbours 9 O at 2.55–2.93 Å
Sr ×1 at 0.2584 0.6536 0.1793; neighbours 8 O at 2.50–3.19 Å
Sr ×1 at 0.7491 0.7965 0.0377; neighbours 9 O at 2.52–2.90 Å
Sr ×1 at 0.2614 0.2303 0.9602; neighbours 9 O at 2.48–3.01 Å
Sr ×1 at 0.7729 0.9126 0.5572; neighbours 8 O at 2.43–2.71 Å
Sr ×1 at 0.2397 0.0635 0.4189; neighbours 7 O at 2.47–2.64 Å
V ×1 at 0.7348 0.3662 0.5621; neighbours 4 O at 1.68–1.76 Å
V ×1 at 0.2259 0.6032 0.4690; neighbours 4 O at 1.66–1.85 Å
V ×1 at 0.7557 0.8707 0.7926; neighbours 4 O at 1.66–1.81 Å
V ×1 at 0.2487 0.1416 0.1917; neighbours 4 O at 1.68–1.75 Å
V ×1 at 0.2023 0.6636 0.9109; neighbours 4 O at 1.65–1.79 Å
V ×1 at 0.8013 0.3473 0.0803; neighbours 4 O at 1.67–1.78 Å
Bi ×1 at 0.2699 0.9342 0.7085; neighbours 6 O at 2.04–2.20 Å
Bi ×1 at 0.7441 0.0865 0.2918; neighbours 6 O at 2.09–2.83 Å
Bi ×1 at 0.7570 0.6227 0.3151; neighbours 5 O at 2.12–2.74 Å
Bi ×1 at 0.2488 0.3764 0.6748; neighbours 7 O at 2.21–2.74 Å
O ×1 at 0.2457 0.7026 0.6017; neighbours 1 V at 1.85 Å, 2 Bi at 2.04–2.67 Å
O ×1 at 0.6118 0.1585 0.4757; neighbours 1 V at 1.72 Å, 2 Sr at 2.48–2.65 Å, 1 Bi at 2.83 Å
O ×1 at 0.8661 0.9161 0.3917; neighbours 2 Bi at 2.12–2.20 Å, 2 Sr at 2.43–2.47 Å
O ×1 at 0.1765 0.0715 0.5966; neighbours 2 Bi at 2.06–2.21 Å, 2 Sr at 2.52–2.67 Å
O ×1 at 0.3125 0.8679 0.8499; neighbours 1 V at 1.79 Å, 1 Bi at 2.05 Å, 1 Sr at 3.01 Å
O ×1 at 0.7037 0.1260 0.1198; neighbours 1 V at 1.72 Å, 1 Bi at 2.40 Å, 1 Sr at 2.64 Å
O ×1 at 0.9815 0.6744 0.9376; neighbours 1 V at 1.65 Å, 2 Sr at 2.53–2.65 Å
O ×1 at 0.0246 0.3604 0.0457; neighbours 1 V at 1.67 Å, 2 Sr at 2.48–2.61 Å
O ×1 at 0.9027 0.2911 0.6426; neighbours 1 V at 1.76 Å, 1 Bi at 2.29 Å, 2 Sr at 2.68–2.73 Å
O ×1 at 0.1005 0.6766 0.3694; neighbours 1 V at 1.75 Å, 1 Bi at 2.33 Å, 2 Sr at 2.64–2.95 Å
O ×1 at 0.6440 0.7968 0.2159; neighbours 2 Bi at 2.09–2.19 Å, 2 Sr at 2.55–2.63 Å
O ×1 at 0.3575 0.2134 0.7848; neighbours 2 Bi at 2.04–2.21 Å, 2 Sr at 2.57 Å
O ×1 at 0.6217 0.6649 0.8280; neighbours 1 V at 1.66 Å, 2 Sr at 2.63–2.86 Å
O ×1 at 0.3983 0.3608 0.1700; neighbours 1 V at 1.70 Å, 2 Sr at 2.58–2.87 Å
O ×1 at 0.5948 0.9695 0.7152; neighbours 1 V at 1.81 Å, 1 Bi at 2.20 Å, 2 Sr at 2.67–2.78 Å
O ×1 at 0.3791 0.0166 0.2624; neighbours 1 V at 1.75 Å, 1 Bi at 2.42 Å, 2 Sr at 2.49–2.57 Å
O ×1 at 0.6398 0.3782 0.9840; neighbours 1 V at 1.71 Å, 3 Sr at 2.50–2.87 Å
O ×1 at 0.3669 0.6611 0.0119; neighbours 1 V at 1.69 Å, 3 Sr at 2.50–2.95 Å
O ×1 at 0.4628 0.6739 0.4456; neighbours 1 V at 1.66 Å, 1 Sr at 2.52 Å
O ×1 at 0.5736 0.4172 0.6373; neighbours 1 V at 1.71 Å, 1 Bi at 2.33 Å, 1 Sr at 2.70 Å
O ×1 at 0.8758 0.5601 0.1737; neighbours 1 V at 1.78 Å, 1 Bi at 2.25 Å, 2 Sr at 2.55–2.90 Å
O ×1 at 0.1362 0.4429 0.8334; neighbours 1 V at 1.71 Å, 1 Bi at 2.44 Å, 2 Sr at 2.57–2.68 Å
O ×1 at 0.8357 0.5633 0.5080; neighbours 1 V at 1.68 Å, 1 Sr at 2.71 Å, 1 Bi at 2.74 Å
O ×1 at 0.1543 0.3623 0.4731; neighbours 1 V at 1.67 Å, 1 Sr at 2.47 Å, 1 Bi at 2.74 Å
O ×1 at 0.9454 0.8411 0.7215; neighbours 1 V at 1.79 Å, 1 Bi at 2.20 Å, 1 Sr at 2.60 Å
O ×1 at 0.0745 0.1751 0.2648; neighbours 1 V at 1.72 Å, 1 Bi at 2.29 Å, 1 Sr at 2.61 Å
O ×1 at 0.8605 0.0396 0.8937; neighbours 1 V at 1.66 Å, 3 Sr at 2.71–2.93 Å
O ×1 at 0.1351 0.9920 0.0831; neighbours 1 V at 1.68 Å, 3 Sr at 2.58–3.19 Å
Volume 323.1 Å³ per formula unit, formation energy -2.459 eV/atom

Sr2YBiO6
Space group Pn-3 (No. 201), 40 atoms in the conventional cell, origin choice 2
Cell: a = 8.382 Å
Sr ×2 at 0.2500 0.2500 0.2500; neighbours 12 O at 2.96 Å
Sr ×6 at 0.7500 0.7500 0.2500; neighbours 8 O at 2.52–3.04 Å
Y ×4 at 0.0000 0.0000 0.0000; neighbours 6 O at 2.21 Å
Bi ×4 at 0.5000 0.5000 0.5000; neighbours 6 O at 2.07 Å
O ×24 at 0.9662 0.0406 0.2585; neighbours 1 Bi at 2.07 Å, 1 Y at 2.21 Å, 3 Sr at 2.52–3.04 Å
Volume 147.2 Å³ per formula unit, formation energy -2.702 eV/atom

Bi7Ta3O18
Space group P1 (No. 1), 56 atoms in the conventional cell
Cell: a = 6.626 Å, b = 7.570 Å, c = 16.513 Å, α = 103.21 °, β = 93.72 °, γ = 90.07 °
Ta ×1 at 0.0972 0.8163 0.1222; neighbours 6 O at 1.91–2.08 Å
Ta ×1 at 0.1033 0.3125 0.1171; neighbours 6 O at 1.85–2.14 Å
Ta ×1 at 0.5031 0.4971 0.4977; neighbours 6 O at 1.96–2.01 Å
Ta ×1 at 0.8620 0.6963 0.8970; neighbours 6 O at 1.88–2.12 Å
Ta ×1 at 0.4953 0.0026 0.5013; neighbours 6 O at 1.89–2.13 Å
Ta ×1 at 0.8585 0.1993 0.8949; neighbours 6 O at 1.90–2.12 Å
Bi ×1 at 0.8087 0.9009 0.3262; neighbours 6 O at 2.20–2.66 Å
Bi ×1 at 0.2917 0.1616 0.3217; neighbours 7 O at 2.20–2.84 Å
Bi ×1 at 0.3032 0.6507 0.2948; neighbours 7 O at 2.17–2.91 Å
Bi ×1 at 0.1410 0.1127 0.7224; neighbours 6 O at 2.20–2.70 Å
Bi ×1 at 0.6719 0.3557 0.7074; neighbours 7 O at 2.15–2.90 Å
Bi ×1 at 0.1490 0.6087 0.7246; neighbours 6 O at 2.24–2.67 Å
Bi ×1 at 0.8044 0.3921 0.2884; neighbours 7 O at 2.23–2.92 Å
Bi ×1 at 0.6422 0.5726 0.1090; neighbours 6 O at 2.07–2.64 Å
Bi ×1 at 0.0254 0.7440 0.5024; neighbours 6 O at 2.15–2.70 Å
Bi ×1 at 0.3835 0.9515 0.8983; neighbours 6 O at 2.03–2.79 Å
Bi ×1 at 0.9705 0.2601 0.5075; neighbours 7 O at 2.15–2.77 Å
Bi ×1 at 0.3348 0.4548 0.9092; neighbours 6 O at 2.07–2.84 Å
Bi ×1 at 0.6754 0.8377 0.6835; neighbours 7 O at 2.21–2.75 Å
Bi ×1 at 0.5823 0.0579 0.1154; neighbours 6 O at 2.06–2.89 Å
O ×1 at 0.0314 0.5754 0.1445; neighbours 2 Ta at 1.99 Å, 2 Bi at 2.61–2.91 Å
O ×1 at 0.1314 0.3336 0.2428; neighbours 1 Ta at 2.04 Å, 3 Bi at 2.26–2.59 Å
O ×1 at 0.8349 0.6725 0.7671; neighbours 1 Ta at 2.11 Å, 3 Bi at 2.26–2.58 Å
O ×1 at 0.1323 0.9225 0.2430; neighbours 1 Ta at 1.97 Å, 3 Bi at 2.20–2.65 Å
O ×1 at 0.8381 0.0916 0.7677; neighbours 1 Ta at 2.07 Å, 3 Bi at 2.20–2.64 Å
O ×1 at 0.1616 0.1440 0.8641; neighbours 1 Ta at 2.12 Å, 3 Bi at 2.21–2.55 Å
O ×1 at 0.3759 0.7563 0.1105; neighbours 1 Ta at 1.91 Å, 2 Bi at 2.25–2.64 Å
O ×1 at 0.3715 0.3604 0.1026; neighbours 1 Ta at 1.85 Å, 2 Bi at 2.39–2.73 Å
O ×1 at 0.7997 0.2817 0.1501; neighbours 1 Ta at 2.14 Å, 3 Bi at 2.17–2.64 Å
O ×1 at 0.9731 0.2887 0.0055; neighbours 2 Ta at 1.90–1.95 Å
O ×1 at 0.4677 0.7659 0.5292; neighbours 2 Ta at 1.96–2.00 Å, 1 Bi at 2.75 Å
O ×1 at 0.6450 0.6064 0.2374; neighbours 4 Bi at 2.07–2.57 Å
O ×1 at 0.7984 0.5329 0.4835; neighbours 1 Ta at 2.01 Å, 2 Bi at 2.15–2.46 Å
O ×1 at 0.1454 0.0518 0.0977; neighbours 2 Ta at 1.95 Å, 1 Bi at 2.89 Å
O ×1 at 0.7921 0.9312 0.4649; neighbours 1 Ta at 2.13 Å, 3 Bi at 2.25–2.68 Å
O ×1 at 0.9819 0.3385 0.6739; neighbours 4 Bi at 2.16–2.67 Å
O ×1 at 0.0038 0.6803 0.3499; neighbours 4 Bi at 2.20–2.52 Å
O ×1 at 0.8060 0.9550 0.9099; neighbours 2 Ta at 1.95 Å, 1 Bi at 2.79 Å
O ×1 at 0.5519 0.1386 0.2420; neighbours 3 Bi at 2.06–2.49 Å
O ×1 at 0.6096 0.1044 0.6137; neighbours 1 Ta at 1.94 Å, 2 Bi at 2.18–2.57 Å
O ×1 at 0.4115 0.8867 0.7733; neighbours 4 Bi at 2.03–2.70 Å
O ×1 at 0.5759 0.5138 0.6193; neighbours 1 Ta at 2.01 Å, 2 Bi at 2.15–2.51 Å
O ×1 at 0.9122 0.4324 0.8648; neighbours 2 Ta at 1.98 Å, 2 Bi at 2.84–2.90 Å
O ×1 at 0.9842 0.8264 0.6388; neighbours 4 Bi at 2.21–2.61 Å
O ×1 at 0.3145 0.3941 0.7800; neighbours 4 Bi at 2.07–2.71 Å
O ×1 at 0.5789 0.2520 0.9046; neighbours 1 Ta at 1.90 Å, 2 Bi at 2.22–2.59 Å
O ×1 at 0.1617 0.7220 0.8626; neighbours 1 Ta at 2.12 Å, 3 Bi at 2.22–2.57 Å
O ×1 at 0.5561 0.2359 0.4687; neighbours 2 Ta at 1.96–2.01 Å, 2 Bi at 2.77–2.84 Å
O ×1 at 0.7919 0.8596 0.1411; neighbours 1 Ta at 2.08 Å, 2 Bi at 2.14–2.32 Å
O ×1 at 0.5835 0.6538 0.9103; neighbours 1 Ta at 1.91 Å, 2 Bi at 2.23–2.66 Å
O ×1 at 0.4365 0.8971 0.3769; neighbours 1 Ta at 2.04 Å, 3 Bi at 2.19–2.66 Å
O ×1 at 0.4429 0.4971 0.3789; neighbours 1 Ta at 1.98 Å, 3 Bi at 2.17–2.92 Å
O ×1 at 0.2232 0.0638 0.5188; neighbours 1 Ta at 1.89 Å, 2 Bi at 2.27–2.70 Å
O ×1 at 0.9686 0.1705 0.3744; neighbours 4 Bi at 2.15–2.63 Å
O ×1 at 0.2167 0.4548 0.5116; neighbours 1 Ta at 1.96 Å, 2 Bi at 2.19–2.56 Å
O ×1 at 0.9890 0.7183 0.0042; neighbours 2 Ta at 1.88–2.01 Å
Volume 402.2 Å³ per formula unit, formation energy -1.946 eV/atom


Relaxed crystal structure (±0.03 eV per atom)

BiTaO4
Space group P-1 (No. 2), 24 atoms in the conventional cell
Cell: a = 5.561 Å, b = 7.632 Å, c = 7.817 Å, α = 102.71 °, β = 90.21 °, γ = 93.49 °
Ta ×2 at 0.7418 0.8244 0.1873; neighbours 6 O at 1.88–2.09 Å
Ta ×2 at 0.2761 0.1568 0.3114; neighbours 6 O at 1.88–2.16 Å
Bi ×2 at 0.2661 0.6194 0.3742; neighbours 7 O at 2.21–2.73 Å
Bi ×2 at 0.2158 0.6665 0.8798; neighbours 7 O at 2.15–2.87 Å
O ×2 at 0.5771 0.0491 0.2333; neighbours 2 Ta at 1.95 Å, 1 Bi at 2.71 Å
O ×2 at 0.4905 0.6044 0.6786; neighbours 1 Ta at 2.16 Å, 3 Bi at 2.19–2.71 Å
O ×2 at 0.0430 0.3484 0.3519; neighbours 1 Ta at 1.99 Å, 3 Bi at 2.29–2.73 Å
O ×2 at 0.6629 0.8150 0.4460; neighbours 2 Ta at 1.89–2.09 Å, 1 Bi at 2.58 Å
O ×2 at 0.7880 0.8303 0.9507; neighbours 2 Ta at 1.88–2.10 Å, 1 Bi at 2.76 Å
O ×2 at 0.0616 0.3950 0.8277; neighbours 1 Ta at 2.04 Å, 3 Bi at 2.15–2.87 Å
O ×2 at 0.5442 0.3365 0.8632; neighbours 1 Ta at 1.93 Å, 2 Bi at 2.22–2.41 Å
O ×2 at 0.9400 0.0472 0.7207; neighbours 2 Ta at 1.88–2.02 Å
Volume 80.7 Å³ per formula unit, formation energy −14.12 eV per formula unit